# BaFe2Se3 polymorphs (computed, ±7 meV/atom)

A) Cmcm, 146.8 Å³ per formula unit, energy above the lowest 2 meV/atom
   Ba: 10 Se at 3.39–4.15 Å
   Fe: 4 Se at 2.40–2.45 Å
   Se: 4 Fe at 2.45 Å, 2 Ba at 3.48 Å
   Se: 2 Fe at 2.40 Å, 4 Ba at 3.39–4.15 Å
B) Pnma, 147.0 Å³ per formula unit, energy above the lowest 0 meV/atom
   Ba: 9 Se at 3.34–3.76 Å
   Fe: 4 Se at 2.40–2.46 Å
   Se: 2 Fe at 2.40 Å, 3 Ba at 3.34 Å
   Se: 4 Fe at 2.44–2.46 Å, 2 Ba at 3.50 Å
   Se: 2 Fe at 2.41 Å, 4 Ba at 3.45–3.76 Å